Relaxed crystal structures (computed, machine-learned potential, ±0.05 eV per atom)

Ce2ScSi2
Space group P4/mbm (No. 127), 10 atoms in the conventional cell
Cell: a = 7.314 Å, c = 4.419 Å
Ce ×4 at 0.1776 0.6776 0.5000; neighbours 6 Si at 3.05–3.13 Å, 4 Sc at 3.48 Å, 7 Ce at 3.67–4.42 Å
Sc ×2 at 0.5000 0.5000 0.0000; neighbours 4 Si at 2.92 Å, 8 Ce at 3.48 Å
Si ×4 at 0.6190 0.1190 0.0000; neighbours 1 Si at 2.46 Å, 2 Sc at 2.92 Å, 6 Ce at 3.05–3.13 Å
Volume 118.2 Å³ per formula unit, formation energy -3.90 eV per formula unit
Same arrangement of atoms: Pr2ScSi2, MgPr2Ge2, Y2CdGe2, MgYb2Si2

Ca2Al4Si6O21
Space group Pc (No. 7), 66 atoms in the conventional cell
Cell: a = 6.457 Å, b = 17.261 Å, c = 9.296 Å, β = 112.02 °
Ca ×2 at 0.3307 0.6024 0.9650; neighbours 6 O at 2.35–2.58 Å
Ca ×2 at 0.0039 0.8759 0.6188; neighbours 7 O at 2.33–3.02 Å
Al ×2 at 0.6523 0.8488 0.7662; neighbours 4 O at 1.73–1.75 Å
Al ×2 at 0.2648 0.6659 0.2641; neighbours 4 O at 1.72–1.79 Å
Al ×2 at 0.4690 0.5953 0.6599; neighbours 4 O at 1.70–1.78 Å
Al ×2 at 0.9010 0.8994 0.1826; neighbours 4 O at 1.73–1.79 Å
Si ×2 at 0.0100 0.6430 0.5073; neighbours 4 O at 1.59–1.64 Å
Si ×2 at 0.3854 0.8791 0.9517; neighbours 4 O at 1.57–1.65 Å
Si ×2 at 0.0409 0.7733 0.0169; neighbours 4 O at 1.60–1.65 Å
Si ×2 at 0.6433 0.7387 0.5172; neighbours 4 O at 1.59–1.67 Å
Si ×2 at 0.0045 0.9831 0.9309; neighbours 4 O at 1.60–1.63 Å
Si ×2 at 0.5772 0.5346 0.3889; neighbours 4 O at 1.61–1.63 Å
O ×2 at 0.3972 0.8730 0.7780; neighbours 1 Si at 1.65 Å, 1 Al at 1.74 Å, 1 Ca at 2.41 Å
O ×2 at 0.1077 0.6490 0.3743; neighbours 1 Si at 1.59 Å, 1 Al at 1.72 Å
O ×2 at 0.2058 0.6168 0.6705; neighbours 1 Si at 1.63 Å, 1 Al at 1.78 Å, 1 Ca at 2.56 Å
O ×2 at 0.6220 0.8764 0.0868; neighbours 1 Si at 1.57 Å, 1 Al at 1.73 Å
O ×2 at 0.2144 0.8075 0.9399; neighbours 2 Si at 1.63–1.65 Å, 1 Ca at 3.02 Å
O ×2 at 0.9072 0.7266 0.5332; neighbours 2 Si at 1.64–1.67 Å, 1 Ca at 2.70 Å
O ×2 at 0.2580 0.9595 0.9550; neighbours 2 Si at 1.62 Å
O ×2 at 0.8159 0.5771 0.4606; neighbours 2 Si at 1.61–1.63 Å
O ×2 at 0.9683 0.9821 0.0933; neighbours 1 Si at 1.61 Å, 1 Al at 1.79 Å, 1 Ca at 2.46 Å
O ×2 at 0.4637 0.5264 0.5185; neighbours 1 Si at 1.63 Å, 1 Al at 1.76 Å, 1 Ca at 2.37 Å
O ×2 at 0.7922 0.7748 0.8899; neighbours 1 Si at 1.60 Å, 1 Al at 1.73 Å
O ×2 at 0.4807 0.7307 0.3410; neighbours 1 Si at 1.59 Å, 1 Al at 1.72 Å
O ×2 at 0.8423 0.9254 0.8027; neighbours 1 Si at 1.60 Å, 1 Al at 1.75 Å, 1 Ca at 2.47 Å
O ×2 at 0.4061 0.5807 0.2395; neighbours 1 Si at 1.62 Å, 1 Al at 1.79 Å, 1 Ca at 2.44 Å
O ×2 at 0.0619 0.8222 0.1677; neighbours 1 Si at 1.60 Å, 1 Al at 1.73 Å
O ×2 at 0.5890 0.6771 0.6258; neighbours 1 Si at 1.59 Å, 1 Al at 1.70 Å
O ×2 at 0.6496 0.8259 0.5824; neighbours 1 Si at 1.62 Å, 1 Al at 1.75 Å, 1 Ca at 2.35 Å
O ×2 at 0.1256 0.6844 0.0647; neighbours 1 Si at 1.63 Å, 1 Al at 1.76 Å, 1 Ca at 2.35 Å
O ×2 at 0.9663 0.0735 0.8776; neighbours 1 Si at 1.63 Å, 1 Al at 1.76 Å, 1 Ca at 2.33 Å
O ×2 at 0.5975 0.5550 0.8451; neighbours 1 Si at 1.62 Å, 1 Al at 1.75 Å, 1 Ca at 2.51 Å
O ×2 at 0.6519 0.6985 0.0954; neighbours 1 Ca at 2.58 Å
Volume 480.3 Å³ per formula unit, formation energy -102.60 eV per formula unit

SrMg6Cd
Space group Pm (No. 6), 8 atoms in the conventional cell
Cell: a = 5.520 Å, b = 5.064 Å, c = 7.333 Å, β = 91.70 °
Sr ×1 at 0.1878 0.0000 0.4818; neighbours 2 Cd at 3.38 Å, 12 Mg at 3.39–3.96 Å
Mg ×1 at 0.1832 0.0000 0.9955; neighbours 8 Mg at 3.08–3.18 Å, 2 Cd at 3.11–3.26 Å, 2 Sr at 3.56–3.77 Å
Mg ×1 at 0.6813 0.0000 0.7892; neighbours 1 Cd at 3.11 Å, 8 Mg at 3.12–3.27 Å, 2 Sr at 3.48–3.64 Å
Mg ×1 at 0.3648 0.5000 0.2021; neighbours 6 Mg at 3.03–3.11 Å, 2 Cd at 3.06 Å, 2 Sr at 3.42 Å
Mg ×1 at 0.8573 0.5000 0.0270; neighbours 8 Mg at 3.04–3.48 Å, 2 Cd at 3.06 Å
Mg ×1 at 0.3105 0.5000 0.7787; neighbours 8 Mg at 3.08–3.48 Å, 2 Sr at 3.39 Å
Mg ×1 at 0.7393 0.5000 0.5127; neighbours 4 Mg at 3.03–3.27 Å, 2 Cd at 3.36 Å, 4 Sr at 3.55–3.96 Å
Cd ×1 at 0.6757 0.0000 0.2130; neighbours 9 Mg at 3.06–3.36 Å, 2 Sr at 3.38 Å
Volume 204.9 Å³ per formula unit, formation energy -0.15 eV per formula unit

BaNi9P5
Space group P6_3/mmc (No. 194), 30 atoms in the conventional cell
Cell: a = 6.506 Å, c = 10.805 Å
Ba ×2 at 0.0000 0.0000 0.0000; neighbours 12 P at 3.34–3.81 Å, 18 Ni at 3.48–3.54 Å
Ni ×12 at 0.9287 0.4643 0.3926; neighbours 4 P at 2.26–2.35 Å, 6 Ni at 2.46–3.08 Å, 2 Ba at 3.48 Å
Ni ×6 at 0.4069 0.2034 0.7500; neighbours 4 P at 2.15–2.51 Å, 6 Ni at 2.53 Å, 2 Ba at 3.54 Å
P ×6 at 0.3492 0.1746 0.2500; neighbours 6 Ni at 2.15–2.26 Å, 2 Ba at 3.34 Å
P ×4 at 0.6667 0.3333 0.9387; neighbours 9 Ni at 2.33–2.51 Å, 3 Ba at 3.81 Å
Volume 198.0 Å³ per formula unit, formation energy -10.53 eV per formula unit